## Lowest-energy products of mixtures of solids, 0 K (calculated, machine-learned potential)

TlCl + AlCl3 → TlAlCl4   -48 ± 4 kJ/mol
Hg2Cl2 + LaCl3: no products of lower energy found
PmI3 + SiI4: no products of lower energy found
HoCl3 + La → Ho + LaCl3   -108 ± 10 kJ/mol
Lu2Se3 + MoSe2: no products of lower energy found
ThO2 + Co: no products of lower energy found
Ga2Se3 + 4 Rh → 2 RhGa + Rh2Se3   -189 ± 30 kJ/mol
HoF3 + ZrF4: no products of lower energy found
3 GeF4 + 4 Sc → 3 Ge + 4 ScF3   -2902 ± 40 kJ/mol
Ir2S3 + SnS2 → 2 IrS2 + SnS   -1 ± 18 kJ/mol